# Crystal structures of AgSO4 (computed, ±0.9 kcal/mol)

A) P-1, 78.3 Å³ per formula unit, relative energy 0.8 kcal/mol; a = 4.601 Å, b = 4.709 Å, c = 8.101 Å, α = 74.2 °, β = 84.1 °, γ = 68.0 °
   Ag: 4 O at 2.10–2.14 Å
   S: 4 O at 1.47–1.48 Å
   O: 1 S at 1.47–1.48 Å, 1 Ag at 2.10–2.14 Å
B) C2/c, 75.7 Å³ per formula unit, relative energy 0.0 kcal/mol; a = 12.856 Å, b = 13.582 Å, c = 9.384 Å, β = 132.3 °
   Ag: 4 O at 2.10–2.14 Å
   S: 4 O at 1.47 Å
   O: 1 S at 1.47 Å, 1 Ag at 2.10–2.14 Å
C) P2_1/c, 73.9 Å³ per formula unit, relative energy 3.7 kcal/mol; a = 15.098 Å, b = 7.512 Å, c = 10.458 Å, β = 94.6 °
   Ag: 5 to 6 O at 2.07–2.72 Å
   S: 4 O at 1.42–1.54 Å
   O: 1 S at 1.42–1.54 Å, 0 to 2 Ag at 2.07–2.72 Å


# Mixtures of solids and their lowest-energy products at 0 K

Ag2S + OsS2: no products of lower energy found
TiBr4 + 4 Rb ⟶ Ti + 4 RbBr   -227 ± 4 kcal/mol
SiO2 + W: no products of lower energy found
Nd2Te3 + TiTe2: no products of lower energy found
Gd2O3 + Pm: no products of lower energy found
OsCl4 + CeCl3: no products of lower energy found


2 Ag2S + Ru -> 4 Ag + RuS2   -34 ± 6 kcal/mol
2 CoO + 4 MgO -> Mg3CoO4 + MgCoO2   -1 ± 5 kcal/mol
PrF3 + Tb: no products of lower energy found
SrI2 + RhI3: no products of lower energy found


# Reactions of solids, 0 K

Ag2S + 5 Ce2S3 -> 2 AgCe5S8   0.24 ± 0.6 eV
2 Ta2O5 + BaO -> BaTa4O11   -2.18 ± 0.3 eV


# Relaxed crystal structures (±1.2 kcal/mol per atom)

### Ag2SO2
Space group P1 (No. 1), 20 atoms in the conventional cell
Cell: a = 5.924 Å, b = 7.254 Å, c = 8.424 Å, α = 111.00 °, β = 104.77 °, γ = 100.80 °
Ag ×1 at 0.8658 0.6354 0.0395; neighbours 3 Ag at 2.71–3.06 Å
Ag ×1 at 0.2438 0.5342 0.2623; neighbours 3 O at 2.38–2.52 Å
Ag ×1 at 0.4973 0.2843 0.7313; neighbours 3 O at 2.39–2.50 Å, 1 Ag at 2.72 Å
Ag ×1 at 0.5592 0.3621 0.1119; neighbours 2 O at 2.36 Å
Ag ×1 at 0.3417 0.6021 0.9682; neighbours 2 Ag at 2.95–3.06 Å
Ag ×1 at 0.6726 0.8067 0.3144; neighbours 2 O at 2.45–2.56 Å
Ag ×1 at 0.8869 0.5189 0.7016; neighbours 2 O at 2.47–2.65 Å, 2 Ag at 2.71–2.72 Å
Ag ×1 at 0.9537 0.2590 0.8839; neighbours 2 O at 2.35–2.37 Å
S ×1 at 0.9672 0.1706 0.3628; neighbours 2 O at 1.50 Å, 1 S at 2.29 Å
S ×1 at 0.2162 0.0023 0.2432; neighbours 2 O at 1.49 Å, 1 S at 2.29 Å
S ×1 at 0.4905 0.7708 0.7518; neighbours 2 O at 1.49–1.50 Å, 1 S at 2.29 Å
S ×1 at 0.1180 0.8184 0.6495; neighbours 2 O at 1.50 Å, 1 S at 2.29 Å
O ×1 at 0.9078 0.2799 0.2435; neighbours 1 S at 1.50 Å, 2 Ag at 2.37 Å
O ×1 at 0.2713 0.0972 0.1221; neighbours 1 S at 1.49 Å, 1 Ag at 2.36 Å
O ×1 at 0.6556 0.9856 0.8728; neighbours 1 S at 1.49 Å, 1 Ag at 2.35 Å
O ×1 at 0.1334 0.3275 0.5506; neighbours 1 S at 1.50 Å, 2 Ag at 2.45–2.47 Å
O ×1 at 0.1759 0.0488 0.7499; neighbours 1 S at 1.50 Å, 2 Ag at 2.37–2.39 Å
O ×1 at 0.4350 0.0619 0.4087; neighbours 1 S at 1.50 Å, 2 Ag at 2.50–2.56 Å
O ×1 at 0.5463 0.6764 0.5818; neighbours 1 S at 1.50 Å, 2 Ag at 2.52–2.65 Å
O ×1 at 0.0617 0.7577 0.4501; neighbours 1 S at 1.50 Å, 2 Ag at 2.45 Å
Volume 77.7 Å³ per formula unit, formation energy -59 kcal/mol

### Sc2CoGe2
Space group C2/m (No. 12), 20 atoms in the conventional cell
Cell: a = 9.958 Å, b = 4.012 Å, c = 9.551 Å, β = 117.94 °
Sc ×4 at 0.4970 0.5000 0.6692; neighbours 7 Ge at 2.75–3.16 Å, 4 Co at 2.87–2.95 Å, 7 Sc at 3.26–4.01 Å
Sc ×4 at 0.8178 0.0000 0.8918; neighbours 6 Ge at 2.72–2.90 Å, 2 Co at 3.04 Å, 9 Sc at 3.23–4.01 Å
Co ×4 at 0.2226 0.5000 0.3641; neighbours 4 Ge at 2.31–2.44 Å, 6 Sc at 2.87–3.04 Å, 2 Co at 3.12 Å
Ge ×4 at 0.6463 0.0000 0.5714; neighbours 3 Co at 2.31–2.43 Å, 1 Ge at 2.57 Å, 6 Sc at 2.72–3.16 Å
Ge ×4 at 0.5213 0.0000 0.8761; neighbours 1 Co at 2.44 Å, 1 Ge at 2.59 Å, 7 Sc at 2.75–2.90 Å
Volume 84.3 Å³ per formula unit, formation energy -94 kcal/mol

### Tl2Ba2Mg2Ti3O10
Space group Pm (No. 6), 19 atoms in the conventional cell
Cell: a = 3.763 Å, b = 3.755 Å, c = 20.759 Å, β = 90.01 °
Ba ×1 at 0.2020 0.0000 0.6667; neighbours 5 O at 2.46–2.90 Å
Ba ×1 at 0.7017 0.5000 0.3344; neighbours 5 O at 2.46–2.90 Å
Mg ×1 at 0.7031 0.5000 0.1258; neighbours 5 O at 1.95–2.04 Å
Mg ×1 at 0.2036 0.0000 0.8752; neighbours 5 O at 1.95–2.04 Å
Ti ×1 at 0.2028 0.0000 0.1929; neighbours 5 O at 1.78–1.99 Å
Ti ×1 at 0.7032 0.5000 0.8082; neighbours 5 O at 1.78–1.99 Å
Ti ×1 at 0.7041 0.0000 0.0004; neighbours 4 O at 1.99 Å
Tl ×1 at 0.7054 0.5000 0.5576; neighbours 5 O at 2.20–2.85 Å
Tl ×1 at 0.2054 0.0000 0.4435; neighbours 5 O at 2.20–2.85 Å
O ×1 at 0.7030 0.0000 0.1612; neighbours 2 Ti at 1.99 Å, 2 Mg at 2.02 Å
O ×1 at 0.2016 0.0000 0.2786; neighbours 1 Ti at 1.78 Å, 4 Ba at 2.90 Å
O ×1 at 0.2032 0.5000 0.1642; neighbours 2 Ti at 1.97 Å, 2 Mg at 2.04 Å
O ×1 at 0.7716 0.5000 0.4523; neighbours 5 Tl at 2.20–2.85 Å, 1 Ba at 2.46 Å
O ×1 at 0.7040 0.5000 0.0317; neighbours 1 Mg at 1.95 Å, 2 Ti at 1.99 Å
O ×1 at 0.7035 0.0000 0.8404; neighbours 2 Ti at 1.99 Å, 2 Mg at 2.02 Å
O ×1 at 0.7021 0.5000 0.7225; neighbours 1 Ti at 1.78 Å, 4 Ba at 2.90 Å
O ×1 at 0.2033 0.5000 0.8364; neighbours 2 Ti at 1.97 Å, 2 Mg at 2.04 Å
O ×1 at 0.2718 0.0000 0.5487; neighbours 5 Tl at 2.20–2.85 Å, 1 Ba at 2.46 Å
O ×1 at 0.2040 0.0000 0.9693; neighbours 1 Mg at 1.95 Å, 2 Ti at 1.99 Å
Volume 293.3 Å³ per formula unit, formation energy -1114 kcal/mol


# Reactions of solids, 0 K

3 Ag2S + 2 NdF3 ⟶ 6 AgF + Nd2S3
Formation energies (kcal/mol): Ag2S −7.12; NdF3 −406.11; AgF −48.78; Nd2S3 −279.20.
ΔE = 6×(−48.78) + 1×(−279.20) − 3×(−7.12) − 2×(−406.11) ≈ 262 ± 9 kcal/mol

3 BaO + Gd2S3 ⟶ 3 BaS + Gd2O3
Formation energies (kcal/mol): BaO −132; Gd2S3 −276; BaS −113; Gd2O3 −440.
ΔE = 3×(−113) + 1×(−440) − 3×(−132) − 1×(−276) = −107 ± 6 kcal/mol

3 LiCl + ScBr3 ⟶ 3 LiBr + ScCl3
Formation energies (kcal/mol): LiCl −97.9999; ScBr3 −169.9479; LiBr −82.3852; ScCl3 −227.2921.
ΔE = 3×(−82.3852) + 1×(−227.2921) − 3×(−97.9999) − 1×(−169.9479) ≈ −10 ± 1.7 kcal/mol


# AgJS2 in R3m (No. 160): J = Al, Ga and In (±0.03 eV per atom)

compound,a (Å),c (Å),volume per formula unit (Å³),J–S distance (Å),formation energy from the elements (eV per formula unit)
AgAlS2,3.497,20.522,72.4,2.37,-3.50
AgGaS2,3.551,20.580,74.9,2.40,-2.00
AgInS2,3.780,20.684,85.3,2.56,-2.01


# Reactions of solids, 0 K

Ag2S + CdI2 = 2 AgI + CdS   -0.45 ± 0.14 eV
Li2Se + MgCl2 = 2 LiCl + MgSe   -0.51 ± 0.18 eV
3 SrO + 2 GaCl3 = 3 SrCl2 + Ga2O3   -8.16 ± 0.2 eV
3 Li2S + Sr3N2 = 2 Li3N + 3 SrS   -1.53 ± 0.5 eV
2 K2Se + ZrBr4 = 4 KBr + ZrSe2   -5.70 ± 0.3 eV
Rb2Se + BeO = Rb2O + BeSe   4.61 ± 0.15 eV